# Relaxed crystal structures (calculated, from a machine-learned potential, ±0.05 eV per atom)

LiSn2P3O12
Space group P2_1/c (No. 14), 72 atoms in the conventional cell
Cell: a = 8.425 Å, b = 8.675 Å, c = 14.573 Å, β = 124.65 °
Li ×4 at 0.7316 0.0968 0.8052; neighbours 4 O at 1.91–1.99 Å
Sn ×4 at 0.6502 0.5322 0.8933; neighbours 6 O at 1.97–2.09 Å
Sn ×4 at 0.1423 0.4689 0.3830; neighbours 6 O at 1.98–2.04 Å
P ×4 at 0.9671 0.2474 0.0066; neighbours 4 O at 1.52–1.54 Å
P ×4 at 0.2452 0.1138 0.3529; neighbours 4 O at 1.52–1.54 Å
P ×4 at 0.5393 0.3835 0.6515; neighbours 4 O at 1.51–1.54 Å
O ×4 at 0.0122 0.8737 0.0634; neighbours 1 P at 1.54 Å, 1 Li at 1.92 Å, 1 Sn at 2.03 Å
O ×4 at 0.2590 0.5786 0.3156; neighbours 1 P at 1.52 Å, 1 Sn at 1.98 Å
O ×4 at 0.5428 0.8927 0.6061; neighbours 1 P at 1.53 Å, 1 Sn at 2.03 Å
O ×4 at 0.8393 0.6862 0.9011; neighbours 1 P at 1.52 Å, 1 Sn at 2.03 Å
O ×4 at 0.8291 0.3645 0.9183; neighbours 1 P at 1.53 Å, 1 Sn at 1.97 Å
O ×4 at 0.1331 0.0042 0.2521; neighbours 1 P at 1.54 Å, 1 Li at 1.96 Å, 1 Sn at 2.04 Å
O ×4 at 0.5422 0.2097 0.6753; neighbours 1 P at 1.54 Å, 1 Li at 1.91 Å, 1 Sn at 2.04 Å
O ×4 at 0.3875 0.4135 0.5296; neighbours 1 P at 1.51 Å, 1 Sn at 2.01 Å
O ×4 at 0.1632 0.2757 0.3154; neighbours 1 P at 1.52 Å, 1 Sn at 2.00 Å
O ×4 at 0.8670 0.1730 0.0551; neighbours 1 P at 1.52 Å, 1 Sn at 2.01 Å
O ×4 at 0.2190 0.0618 0.4434; neighbours 1 P at 1.52 Å, 1 Sn at 1.99 Å
O ×4 at 0.4953 0.4800 0.7236; neighbours 1 P at 1.54 Å, 1 Li at 1.99 Å, 1 Sn at 2.09 Å
Volume 219.1 Å³ per formula unit, formation energy -43.00 eV per formula unit

RbBaN3
Space group P-1 (No. 2), 20 atoms in the conventional cell
Cell: a = 4.352 Å, b = 5.211 Å, c = 19.737 Å, α = 90.98 °, β = 92.85 °, γ = 90.35 °
Rb ×2 at 0.6141 0.7445 0.4053; neighbours 9 N at 2.91–3.24 Å
Rb ×2 at 0.9434 0.7813 0.9072; neighbours 10 N at 3.01–3.53 Å
Ba ×2 at 0.0999 0.2378 0.2911; neighbours 5 N at 2.60–3.17 Å
Ba ×2 at 0.4176 0.2675 0.7907; neighbours 6 N at 2.60–3.50 Å
N ×2 at 0.4073 0.7310 0.0344; neighbours 1 N at 1.14 Å, 4 Rb at 3.16–3.52 Å, 1 Ba at 3.50 Å
N ×2 at 0.9010 0.2624 0.7062; neighbours 4 Ba at 2.60–2.75 Å, 2 Rb at 3.06–3.12 Å
N ×2 at 0.4179 0.7683 0.7945; neighbours 4 Ba at 2.60–2.76 Å, 2 Rb at 3.11 Å
N ×2 at 0.9927 0.7515 0.5504; neighbours 1 N at 1.14 Å, 1 Ba at 3.17 Å, 3 Rb at 3.21–3.23 Å
N ×2 at 0.1932 0.7507 0.5154; neighbours 1 N at 1.14 Å, 4 Rb at 2.91–3.24 Å
N ×2 at 0.6416 0.6560 0.0532; neighbours 1 N at 1.14 Å, 4 Rb at 3.01–3.53 Å, 1 Ba at 3.12 Å
Volume 111.8 Å³ per formula unit, formation energy -0.21 eV per formula unit

Ba4SiP4
Space group P-43n (No. 218), 72 atoms in the conventional cell
Cell: a = 12.959 Å
Ba ×24 at 0.4068 0.3669 0.1461; neighbours 6 P at 3.26–3.34 Å, 1 Si at 3.27 Å, 10 Ba at 4.11–5.12 Å
Ba ×8 at 0.6460 0.6460 0.6460; neighbours 1 Si at 3.28 Å, 6 P at 3.31 Å, 12 Ba at 4.11–5.35 Å
Si ×6 at 0.0000 0.2500 0.5000; neighbours 4 P at 2.30 Å, 4 Ba at 3.27 Å
Si ×2 at 0.0000 0.0000 0.0000; neighbours 4 P at 2.29 Å, 4 Ba at 3.28 Å
P ×24 at 0.3988 0.8902 0.8464; neighbours 1 Si at 2.30 Å, 6 Ba at 3.26–3.34 Å
P ×8 at 0.3979 0.3979 0.3979; neighbours 1 Si at 2.29 Å, 6 Ba at 3.29–3.31 Å
Volume 272.0 Å³ per formula unit, formation energy -10.50 eV per formula unit